## Crystal structures (computed, ±0.05 eV per atom)

ZnCrBiO5
Space group Pbca (No. 61), 64 atoms in the conventional cell
Cell: a = 5.338 Å, b = 15.030 Å, c = 10.209 Å
Zn ×8 at 0.0683 0.5677 0.3686; neighbours 6 O at 2.02–2.30 Å
Cr ×8 at 0.4495 0.4088 0.3922; neighbours 4 O at 1.63–1.78 Å
Bi ×8 at 0.5219 0.7696 0.8586; neighbours 5 O at 2.14–2.39 Å
O ×8 at 0.3771 0.3003 0.3341; neighbours 1 Cr at 1.78 Å, 2 Bi at 2.29–2.39 Å
O ×8 at 0.8047 0.9454 0.0278; neighbours 1 Cr at 1.68 Å, 2 Zn at 2.16–2.23 Å
O ×8 at 0.8202 0.8544 0.7730; neighbours 2 Zn at 2.02–2.30 Å, 2 Bi at 2.14–2.22 Å
O ×8 at 0.0905 0.4693 0.2183; neighbours 1 Cr at 1.63 Å, 1 Zn at 2.13 Å
O ×8 at 0.6708 0.1252 0.0118; neighbours 1 Cr at 1.77 Å, 1 Zn at 2.04 Å, 1 Bi at 2.30 Å
Volume 102.4 Å³ per formula unit, formation energy −12.48 eV per formula unit

---

Dy3MoB7
Space group Cmcm (No. 63), 44 atoms in the conventional cell
Cell: a = 3.444 Å, b = 15.924 Å, c = 9.418 Å
Dy ×4 at 0.0000 0.2442 0.7500; neighbours 11 B at 2.64–3.36 Å, 1 Mo at 3.04 Å, 8 Dy at 3.43–3.66 Å
Dy ×8 at 0.5000 0.3933 0.5609; neighbours 11 B at 2.64–2.72 Å, 2 Mo at 3.05–3.11 Å, 7 Dy at 3.43–3.66 Å
B ×8 at 0.5000 0.0197 0.5917; neighbours 3 B at 1.81–1.90 Å, 2 Mo at 2.34 Å, 4 Dy at 2.64–2.66 Å
B ×8 at 0.5000 0.2273 0.5323; neighbours 3 B at 1.83–1.96 Å, 6 Dy at 2.66–2.72 Å
B ×8 at 0.5000 0.1346 0.6474; neighbours 3 B at 1.83–1.93 Å, 2 Mo at 2.36 Å, 4 Dy at 2.64 Å
B ×4 at 0.0000 0.4554 0.7500; neighbours 2 B at 1.81 Å, 2 Mo at 2.32 Å, 5 Dy at 2.67–3.36 Å
Mo ×4 at 0.0000 0.0535 0.7500; neighbours 10 B at 2.32–2.36 Å, 5 Dy at 3.04–3.11 Å, 2 Mo at 3.44 Å
Volume 129.1 Å³ per formula unit, formation energy −7.22 eV per formula unit

---

Co2CuGe
Space group Fm-3m (No. 225), 16 atoms in the conventional cell
Cell: a = 5.660 Å
Co ×8 at 0.2500 0.7500 0.2500; neighbours 4 Ge at 2.45 Å, 4 Cu at 2.45 Å, 6 Co at 2.83 Å
Cu ×4 at 0.0000 0.0000 0.5000; neighbours 8 Co at 2.45 Å, 6 Ge at 2.83 Å
Ge ×4 at 0.5000 0.0000 0.5000; neighbours 8 Co at 2.45 Å, 6 Cu at 2.83 Å
Volume 45.3 Å³ per formula unit, formation energy −0.39 eV per formula unit
Same arrangement of atoms: ScNbRu2, MnCo2Al, Ta2MoFe, Ir2ZnGa

---

Zn2VP4N3O16
Space group Cc (No. 9), 104 atoms in the conventional cell
Cell: a = 20.808 Å, b = 5.111 Å, c = 15.960 Å, β = 121.52 °
V ×4 at 0.9929 0.0057 0.9958; neighbours 6 O at 1.70–1.93 Å
Zn ×4 at 0.6687 0.0243 0.8855; neighbours 4 O at 1.87–2.12 Å
Zn ×4 at 0.3345 0.0580 0.6087; neighbours 4 O at 1.92–1.95 Å
P ×4 at 0.3405 0.4535 0.0050; neighbours 4 O at 1.50–1.66 Å
P ×4 at 0.6526 0.4498 0.5002; neighbours 4 O at 1.48–1.71 Å
P ×4 at 0.5669 0.0103 0.6422; neighbours 4 O at 1.50–1.57 Å
P ×4 at 0.4277 0.0047 0.8514; neighbours 4 O at 1.49–1.56 Å
N ×4 at 0.6950 0.5102 0.7738
N ×4 at 0.8027 0.9966 0.7285
N ×4 at 0.5566 0.4677 0.8134; neighbours 1 O at 1.34 Å
O ×4 at 0.9030 0.0061 0.9719; neighbours 1 P at 1.66 Å, 1 V at 1.70 Å
O ×4 at 0.5964 0.5185 0.5291; neighbours 1 P at 1.51 Å, 1 V at 1.93 Å
O ×4 at 0.5262 0.2737 0.6034; neighbours 1 P at 1.54 Å, 1 V at 1.86 Å
O ×4 at 0.4695 0.2608 0.8913; neighbours 1 P at 1.52 Å, 1 V at 1.93 Å
O ×4 at 0.5141 0.7949 0.5779; neighbours 1 P at 1.51 Å, 1 V at 1.91 Å
O ×4 at 0.4812 0.7795 0.9158; neighbours 1 P at 1.56 Å, 1 V at 1.82 Å
O ×4 at 0.7689 0.0600 0.9186; neighbours 1 P at 1.51 Å, 1 Zn at 1.87 Å
O ×4 at 0.7275 0.5740 0.5632; neighbours 1 P at 1.48 Å, 1 Zn at 1.95 Å
O ×4 at 0.6494 0.8312 0.9720; neighbours 1 P at 1.50 Å, 1 Zn at 1.90 Å
O ×4 at 0.3430 0.8373 0.5172; neighbours 1 P at 1.50 Å, 1 Zn at 1.92 Å
O ×4 at 0.6209 0.3838 0.8925; neighbours 1 N at 1.34 Å, 1 P at 1.71 Å, 1 Zn at 2.12 Å
O ×4 at 0.3704 0.3952 0.5985; neighbours 1 P at 1.50 Å, 1 Zn at 1.92 Å
O ×4 at 0.5949 0.9761 0.7490; neighbours 1 P at 1.50 Å, 1 Zn at 1.91 Å
O ×4 at 0.3989 0.9524 0.7456; neighbours 1 P at 1.49 Å, 1 Zn at 1.95 Å
O ×4 at 0.6435 0.0072 0.6453; neighbours 1 P at 1.57 Å
O ×4 at 0.8536 0.4954 0.8539; neighbours 1 P at 1.56 Å
Volume 361.7 Å³ per formula unit, formation energy −32.51 eV per formula unit

---

Er6Pt5Ga17
Space group C2/m (No. 12), 56 atoms in the conventional cell
Cell: a = 15.575 Å, b = 4.151 Å, c = 15.573 Å, β = 102.06 °
Er ×4 at 0.2479 0.0000 0.2488; neighbours 12 Ga at 3.13–3.20 Å, 4 Pt at 3.48 Å, 4 Er at 3.84–4.15 Å
Er ×4 at 0.4090 0.0000 0.0897; neighbours 4 Pt at 3.01 Å, 12 Ga at 3.02–3.66 Å, 4 Er at 3.88–4.38 Å
Er ×4 at 0.4098 0.5000 0.5916; neighbours 14 Ga at 3.03–3.71 Å, 2 Pt at 3.06 Å, 4 Er at 3.84–4.40 Å
Ga ×4 at 0.1726 0.0000 0.0437; neighbours 3 Pt at 2.60–2.63 Å, 3 Ga at 2.61–2.63 Å, 4 Er at 3.02–3.60 Å
Ga ×4 at 0.1764 0.5000 0.5439; neighbours 4 Ga at 2.61–2.69 Å, 2 Pt at 2.62 Å, 4 Er at 3.06–3.56 Å
Ga ×4 at 0.4548 0.0000 0.3242; neighbours 4 Ga at 2.60–2.68 Å, 2 Pt at 2.61 Å, 4 Er at 3.05–3.57 Å
Ga ×4 at 0.4577 0.5000 0.8271; neighbours 3 Pt at 2.60–2.63 Å, 3 Ga at 2.62–2.64 Å, 4 Er at 3.03–3.59 Å
Ga ×4 at 0.2292 0.5000 0.3942; neighbours 4 Ga at 2.46–2.63 Å, 1 Pt at 2.52 Å, 5 Er at 3.04–3.71 Å
Ga ×4 at 0.2314 0.0000 0.8972; neighbours 4 Ga at 2.47–2.63 Å, 1 Pt at 2.55 Å, 5 Er at 3.05–3.63 Å
Ga ×4 at 0.1027 0.5000 0.2691; neighbours 4 Ga at 2.46–2.62 Å, 1 Pt at 2.54 Å, 5 Er at 3.04–3.66 Å
Ga ×4 at 0.1058 0.0000 0.7703; neighbours 4 Ga at 2.47–2.64 Å, 1 Pt at 2.53 Å, 5 Er at 3.05–3.68 Å
Ga ×2 at 0.0000 0.5000 0.5000; neighbours 4 Ga at 2.68 Å, 4 Pt at 2.98 Å, 4 Er at 3.03 Å
Pt ×4 at 0.3907 0.5000 0.3913; neighbours 8 Ga at 2.52–2.98 Å, 4 Er at 3.06–3.48 Å
Pt ×4 at 0.3943 0.0000 0.8937; neighbours 6 Ga at 2.54–2.60 Å, 2 Pt at 2.94 Å, 4 Er at 3.01–3.48 Å
Pt ×2 at 0.5000 0.5000 0.0000; neighbours 4 Ga at 2.63 Å, 4 Pt at 2.94 Å, 4 Er at 3.02 Å
Volume 492.3 Å³ per formula unit, formation energy −22.65 eV per formula unit

---

CeFeNi8Ge4
Space group Fmm2 (No. 42), 112 atoms in the conventional cell
Cell: a = 11.179 Å, b = 11.236 Å, c = 11.736 Å
Ce ×8 at 0.7500 0.7500 0.7511; neighbours 14 Ni at 3.23–3.42 Å, 8 Ge at 3.27–3.31 Å, 2 Fe at 3.27 Å
Fe ×8 at 0.6198 0.0000 0.8213; neighbours 4 Ge at 2.42–2.49 Å, 6 Ni at 2.50–3.28 Å, 1 Fe at 2.68 Å, 2 Ce at 3.27 Å
Ni ×16 at 0.3860 0.8169 0.5000; neighbours 6 Ni at 2.41–2.58 Å, 4 Ge at 2.48–2.59 Å, 2 Ce at 3.38–3.40 Å
Ni ×16 at 0.8179 0.3863 0.9990; neighbours 5 Ni at 2.40–2.57 Å, 4 Ge at 2.50–2.59 Å, 1 Fe at 2.54 Å, 2 Ce at 3.37–3.42 Å
Ni ×4 at 0.5000 0.5000 0.5015; neighbours 6 Ni at 2.40–2.54 Å, 4 Ge at 2.41–2.47 Å, 2 Fe at 2.50 Å
Ni ×4 at 0.5000 0.5000 0.9998; neighbours 4 Ge at 2.40 Å, 8 Ni at 2.42–2.54 Å
Ni ×8 at 0.5000 0.6221 0.8181; neighbours 4 Ge at 2.36–2.47 Å, 6 Ni at 2.54–2.74 Å, 2 Ce at 3.24 Å
Ni ×8 at 0.3734 0.5000 0.6814; neighbours 4 Ge at 2.35–2.50 Å, 6 Ni at 2.54–2.83 Å, 2 Ce at 3.23 Å, 1 Fe at 3.28 Å
Ni ×8 at 0.5000 0.8757 0.6799; neighbours 4 Ge at 2.38–2.49 Å, 4 Ni at 2.53–2.79 Å, 2 Fe at 2.55 Å, 2 Ce at 3.24 Å
Ge ×8 at 0.8274 0.0000 0.8785; neighbours 8 Ni at 2.37–2.59 Å, 1 Fe at 2.42 Å, 1 Ge at 2.84 Å, 2 Ce at 3.30 Å
Ge ×8 at 0.5000 0.8226 0.8776; neighbours 7 Ni at 2.36–2.59 Å, 2 Fe at 2.49 Å, 1 Ge at 2.88 Å, 2 Ce at 3.27 Å
Ge ×8 at 0.1731 0.5000 0.6205; neighbours 8 Ni at 2.35–2.58 Å, 1 Fe at 2.43 Å, 1 Ge at 2.84 Å, 2 Ce at 3.31 Å
Ge ×8 at 0.5000 0.6729 0.6228; neighbours 9 Ni at 2.36–2.59 Å, 1 Ge at 2.88 Å, 2 Ce at 3.29 Å
Volume 184.3 Å³ per formula unit, formation energy −5.97 eV per formula unit

---

SnVO3
Space group Pna2_1 (No. 33), 20 atoms in the conventional cell
Cell: a = 5.433 Å, b = 5.342 Å, c = 7.603 Å
V ×4 at 0.9650 0.5014 0.7902; neighbours 6 O at 2.08–2.18 Å
Sn ×4 at 0.5258 0.5003 0.0105; neighbours 6 O at 2.03–2.15 Å
O ×4 at 0.7482 0.7939 0.9051; neighbours 2 Sn at 2.03–2.14 Å, 2 V at 2.08–2.14 Å
O ×4 at 0.3799 0.1473 0.0468; neighbours 2 Sn at 2.06–2.10 Å, 2 V at 2.16–2.18 Å
O ×4 at 0.0909 0.1332 0.7474; neighbours 2 Sn at 2.04–2.15 Å, 2 V at 2.11–2.18 Å
Volume 55.2 Å³ per formula unit, formation energy −9.90 eV per formula unit

---

Li3Cu3MnO8
Space group R-3m (No. 166), 45 atoms in the conventional cell
Cell: a = 5.738 Å, c = 14.330 Å
Li ×9 at 0.5000 0.0000 0.5000; neighbours 6 O at 2.10 Å
Mn ×3 at 0.6667 0.3333 0.3333; neighbours 6 O at 1.89 Å
Cu ×9 at 0.1667 0.3333 0.3333; neighbours 6 O at 1.97–1.99 Å
O ×6 at 0.3333 0.6667 0.4081; neighbours 3 Cu at 1.97 Å, 3 Li at 2.12 Å
O ×18 at 0.8249 0.6499 0.4061; neighbours 1 Mn at 1.89 Å, 2 Cu at 1.99 Å, 2 Li at 2.10 Å
Volume 136.2 Å³ per formula unit, formation energy −19.77 eV per formula unit
Same arrangement of atoms: Li3TiV3O8, Mg3Ni3MnO8, Li3Co3MnO8, Li3Co3TiO8

## Polymorphs of CaCrBiO5 (±1.2 kcal/mol)

a) P2_1/c, 125.3 Å³ per formula unit, energy above the lowest 6.6 kcal/mol; a = 5.641 Å, b = 11.775 Å, c = 7.999 Å, β = 109.4 °
   Ca (0.549, 0.906, 0.189): 6 O at 2.30–2.41 Å
   Cr (0.174, 0.645, 0.980): 4 O at 1.68–1.74 Å
   Bi (0.044, 0.092, 0.172): 6 O at 2.10–2.88 Å
   O (0.743, 0.075, 0.324): 1 Cr at 1.70 Å, 1 Ca at 2.35 Å, 1 Bi at 2.40 Å
   O (0.242, 0.942, 0.325): 1 Cr at 1.74 Å, 1 Bi at 2.22 Å, 1 Ca at 2.36 Å
   O (0.132, 0.179, 0.585): 1 Cr at 1.68 Å, 1 Ca at 2.31 Å, 1 Bi at 2.88 Å
   O (0.773, 0.522, 0.513): 2 Bi at 2.10–2.23 Å, 2 Ca at 2.35–2.41 Å
   O (0.683, 0.272, 0.509): 1 Cr at 1.69 Å, 1 Ca at 2.30 Å, 1 Bi at 2.58 Å
b) Pbca, 115.2 Å³ per formula unit, energy above the lowest 0.0 kcal/mol; a = 5.433 Å, b = 15.317 Å, c = 11.076 Å
   Ca (0.009, 0.555, 0.359): 7 O at 2.34–2.44 Å
   Cr (0.484, 0.403, 0.405): 4 O at 1.66–1.75 Å
   Bi (0.454, 0.766, 0.848): 5 O at 2.11–2.47 Å
   O (0.460, 0.300, 0.337): 1 Cr at 1.75 Å, 2 Bi at 2.33–2.47 Å
   O (0.801, 0.929, 0.048): 1 Cr at 1.68 Å, 2 Ca at 2.40–2.42 Å
   O (0.739, 0.845, 0.768): 2 Bi at 2.11–2.16 Å, 2 Ca at 2.34–2.42 Å
   O (0.138, 0.471, 0.185): 1 Cr at 1.66 Å, 2 Ca at 2.42–2.44 Å
   O (0.659, 0.119, 0.033): 1 Cr at 1.74 Å, 1 Bi at 2.29 Å, 1 Ca at 2.38 Å

## Polymorphs of Mg6CuBiO8 (±2 kcal/mol)

A) P4/mmm, 171.8 Å³ per formula unit, energy above the lowest 48.3 kcal/mol
   Mg: 6 O at 1.99–2.45 Å
   Cu: 6 O at 2.16–2.20 Å
   Bi: 6 O at 2.20–2.28 Å
   O: 0 to 2 Cu at 2.16–2.20 Å, 4 to 6 Mg at 1.99–2.45 Å, 0 to 2 Bi at 2.20–2.28 Å
B) Cm, 179.7 Å³ per formula unit, energy above the lowest 0.0 kcal/mol
   Mg: 5 to 6 O at 2.04–2.22 Å
   Cu: 5 O at 2.07–2.14 Å
   Bi: 4 O at 2.25 Å
   O: 1 to 6 Mg at 2.04–2.22 Å, 0 to 2 Cu at 2.07–2.14 Å, 0 to 2 Bi at 2.25 Å

## Crystal structures (±5 kJ/mol per atom)

Cu6BiS6
Space group Cm (No. 8), 26 atoms in the conventional cell
Cell: a = 6.839 Å, b = 3.715 Å, c = 18.727 Å, β = 90.30 °
Cu ×2 at 0.3092 0.0000 0.9569; neighbours 4 S at 2.24–2.37 Å
Cu ×2 at 0.1486 0.5000 0.2910; neighbours 4 S at 2.28–2.38 Å
Cu ×2 at 0.1470 0.5000 0.5386; neighbours 4 S at 2.28–2.31 Å
Cu ×2 at 0.3717 0.5000 0.4001; neighbours 3 S at 2.16–2.27 Å
Cu ×2 at 0.3562 0.0000 0.1990; neighbours 4 S at 2.27–2.49 Å
Cu ×2 at 0.0251 0.5000 0.0659; neighbours 3 S at 2.20–2.27 Å
Bi ×2 at 0.4996 0.5000 0.7496; neighbours 6 S at 2.75–2.78 Å
S ×2 at 0.4951 0.5000 0.9974; neighbours 5 Cu at 2.27–2.37 Å
S ×2 at 0.3250 0.0000 0.8377; neighbours 1 Cu at 2.24 Å, 3 Bi at 2.76 Å
S ×2 at 0.1706 0.5000 0.6618; neighbours 1 Cu at 2.31 Å, 3 Bi at 2.75–2.78 Å
S ×2 at 0.4706 0.5000 0.5101; neighbours 4 Cu at 2.16–2.28 Å
S ×2 at 0.3352 0.0000 0.3318; neighbours 6 Cu at 2.27–2.49 Å
S ×2 at 0.1854 0.5000 0.1683; neighbours 5 Cu at 2.20–2.33 Å
Volume 237.9 Å³ per formula unit, formation energy -247 kJ/mol

Tm2Ni3B6
Space group Cmmm (No. 65), 22 atoms in the conventional cell
Cell: a = 7.620 Å, b = 8.619 Å, c = 3.426 Å
Tm ×4 at 0.0000 0.2230 0.5000; neighbours 12 B at 2.71 Å, 6 Ni at 2.84–2.94 Å, 5 Tm at 3.43–3.84 Å
Ni ×2 at 0.5000 0.0000 0.0000; neighbours 4 B at 2.21 Å, 4 Ni at 2.42 Å, 4 Tm at 2.94 Å
Ni ×4 at 0.7250 0.0000 0.5000; neighbours 6 B at 2.11–2.15 Å, 2 Ni at 2.42 Å, 4 Tm at 2.84–2.94 Å
B ×8 at 0.7352 0.8492 0.0000; neighbours 2 B at 1.72 Å, 3 Ni at 2.15–2.21 Å, 4 Tm at 2.71 Å
B ×4 at 0.8867 0.0000 0.0000; neighbours 3 B at 1.73 Å, 2 Ni at 2.11 Å, 4 Tm at 2.72 Å
Volume 112.5 Å³ per formula unit, formation energy -642 kJ/mol

SrLa4Al4TiO15
Space group Cmmm (No. 65), 50 atoms in the conventional cell
Cell: a = 5.353 Å, b = 26.824 Å, c = 3.804 Å
Sr ×2 at 0.5000 0.0000 0.0000; neighbours 12 O at 2.68–2.76 Å
La ×4 at 0.5000 0.3974 0.0000; neighbours 12 O at 2.62–2.75 Å
La ×4 at 0.0000 0.2999 0.0000; neighbours 12 O at 2.61–2.68 Å
Ti ×2 at 0.5000 0.5000 0.5000; neighbours 6 O at 1.90–1.93 Å
Al ×4 at 0.0000 0.3987 0.5000; neighbours 6 O at 1.89–1.90 Å
Al ×4 at 0.5000 0.2993 0.5000; neighbours 6 O at 1.88–1.90 Å
O ×8 at 0.7513 0.1509 0.5000; neighbours 2 Al at 1.89 Å, 4 La at 2.66–2.68 Å
O ×4 at 0.2500 0.2500 0.5000; neighbours 2 Al at 1.88 Å, 4 La at 2.68 Å
O ×8 at 0.2479 0.0521 0.5000; neighbours 1 Al at 1.89 Å, 1 Ti at 1.93 Å, 2 La at 2.69 Å, 2 Sr at 2.72 Å
O ×4 at 0.5000 0.1029 0.0000; neighbours 2 Al at 1.90 Å, 3 La at 2.61–2.68 Å, 1 Sr at 2.76 Å
O ×4 at 0.5000 0.2998 0.0000; neighbours 2 Al at 1.90 Å, 4 La at 2.62–2.68 Å
O ×2 at 0.5000 0.5000 0.0000; neighbours 2 Ti at 1.90 Å, 2 Sr at 2.68 Å, 2 La at 2.75 Å
Volume 273.1 Å³ per formula unit, formation energy -8875 kJ/mol

## Polymorphs of CuBi2O4 (±5 kJ/mol)

a) I4cm, 106.3 Å³ per formula unit, relative energy 64.8 kJ/mol
   Cu: 4 O at 1.92 Å
   Bi: 4 O at 2.18 Å
   O: 1 Cu at 1.92 Å, 2 Bi at 2.18 Å
b) P4/ncc, 103.8 Å³ per formula unit, relative energy 0.0 kJ/mol
   Cu: 4 O at 1.93 Å
   Bi: 6 O at 2.13–2.75 Å
   O: 1 Cu at 1.93 Å, 3 Bi at 2.13–2.75 Å
c) I4/mmm, 94.2 Å³ per formula unit, relative energy 90.9 kJ/mol
   Cu: 4 O at 1.96 Å
   Bi: 8 O at 2.33–2.67 Å
   O: 4 Bi at 2.33 Å
   O: 2 Cu at 1.96 Å, 4 Bi at 2.67 Å